# Relaxed crystal structures (computed, from a machine-learned potential, ±0.05 eV per atom)

### HBr
Space group Cmc2_1 (No. 36), 8 atoms in the conventional cell
Cell: a = 6.070 Å, b = 5.339 Å, c = 5.541 Å
H ×4 at 0.0000 0.5754 0.6794; neighbours 1 Br at 1.43 Å
Br ×4 at 0.0000 0.7669 0.4992; neighbours 1 H at 1.43 Å
Volume 44.9 Å³ per formula unit, formation energy -0.58 eV per formula unit

### HBr
Space group Cm (No. 8), 4 atoms in the conventional cell
Cell: a = 6.840 Å, b = 4.141 Å, c = 4.126 Å, β = 125.75 °
H ×2 at 0.8712 0.0000 0.8665; neighbours 1 Br at 1.42 Å
Br ×2 at 0.1153 0.5000 0.6247; neighbours 1 H at 1.42 Å
Volume 47.4 Å³ per formula unit, formation energy -0.53 eV per formula unit